## Crystal structures (calculated, machine-learned potential, ±3 kJ/mol per atom)

Li4NiCr4Ti4O18
Space group Pbam (No. 55), 62 atoms in the conventional cell
Cell: a = 9.094 Å, b = 23.499 Å, c = 2.894 Å
Li ×4 at 0.2014 0.9921 0.5000; neighbours 5 O at 2.03–2.09 Å
Li ×4 at 0.1394 0.2016 0.5000; neighbours 5 O at 2.16–2.28 Å
Ti ×4 at 0.9711 0.0998 0.5000; neighbours 6 O at 1.89–2.02 Å, 2 Ti at 2.89 Å
Ti ×4 at 0.2124 0.8104 0.0000; neighbours 6 O at 1.89–2.10 Å, 2 Ti at 2.89 Å
Cr ×4 at 0.9432 0.3158 0.5000; neighbours 6 O at 1.96–2.07 Å
Cr ×4 at 0.1809 0.5860 0.0000; neighbours 6 O at 1.84–1.95 Å
Ni ×2 at 0.0000 0.5000 0.5000; neighbours 6 O at 1.98–2.30 Å
O ×4 at 0.9578 0.4035 0.5000; neighbours 3 Cr at 1.94–2.07 Å, 1 Ni at 2.30 Å
O ×4 at 0.0826 0.9477 0.0000; neighbours 2 Ti at 1.89 Å, 2 Li at 2.09 Å
O ×4 at 0.0042 0.1581 0.0000; neighbours 3 Ti at 2.02–2.10 Å, 2 Li at 2.16 Å
O ×4 at 0.1936 0.6659 0.0000; neighbours 3 Cr at 1.88–1.96 Å, 2 Li at 2.26 Å
O ×4 at 0.1586 0.7587 0.5000; neighbours 2 Ti at 1.95 Å, 1 Cr at 1.98 Å, 1 Li at 2.28 Å
O ×4 at 0.1462 0.5091 0.0000; neighbours 1 Cr at 1.84 Å, 2 Ni at 1.98 Å, 2 Li at 2.04 Å
O ×4 at 0.0837 0.2945 0.0000; neighbours 1 Ti at 1.89 Å, 2 Cr at 1.99 Å
O ×4 at 0.2261 0.8640 0.5000; neighbours 3 Ti at 1.92–1.98 Å
O ×4 at 0.1767 0.0782 0.5000; neighbours 1 Ti at 1.94 Å, 2 Cr at 1.95 Å, 1 Li at 2.03 Å
Volume 309.2 Å³ per formula unit, formation energy -7577 kJ/mol

---

Li4Ni3Cr3V2O16
Space group P1 (No. 1), 28 atoms in the conventional cell
Cell: a = 5.753 Å, b = 5.754 Å, c = 9.341 Å, α = 89.81 °, β = 89.83 °, γ = 60.12 °
Li ×1 at 0.6763 0.6452 0.8997; neighbours 4 O at 1.89–1.94 Å
Li ×1 at 0.9778 0.0270 0.9870; neighbours 4 O at 1.79–2.03 Å
Li ×1 at 0.0049 0.9937 0.4927; neighbours 4 O at 1.81–1.97 Å
Li ×1 at 0.3218 0.3426 0.4018; neighbours 4 O at 1.92–1.95 Å
V ×1 at 0.6785 0.6581 0.5052; neighbours 6 O at 1.72–2.18 Å
V ×1 at 0.2922 0.3661 0.9940; neighbours 6 O at 1.74–2.22 Å
Cr ×1 at 0.7962 0.8547 0.2224; neighbours 6 O at 1.76–2.22 Å
Cr ×1 at 0.8014 0.3579 0.2223; neighbours 6 O at 1.77–2.19 Å
Cr ×1 at 0.6487 0.1472 0.7331; neighbours 6 O at 1.76–2.35 Å
Ni ×1 at 0.3409 0.8363 0.2055; neighbours 6 O at 1.97–2.06 Å
Ni ×1 at 0.1907 0.6483 0.7123; neighbours 6 O at 1.94–2.14 Å
Ni ×1 at 0.1837 0.1631 0.7095; neighbours 6 O at 1.93–2.10 Å
O ×1 at 0.8284 0.8216 0.5908; neighbours 1 V at 1.76 Å, 1 Li at 1.96 Å, 1 Cr at 2.10 Å, 1 Ni at 2.14 Å
O ×1 at 0.9502 0.5306 0.3421; neighbours 1 Li at 1.94 Å, 2 Cr at 1.96 Å, 1 V at 2.04 Å
O ×1 at 0.6981 0.6560 0.1040; neighbours 2 Cr at 1.87 Å, 1 Li at 1.92 Å, 1 Ni at 2.02 Å
O ×1 at 0.9873 0.0104 0.2995; neighbours 1 Li at 1.81 Å, 2 Cr at 1.88 Å, 1 Ni at 1.97 Å
O ×1 at 0.9912 0.0033 0.7959; neighbours 1 Li at 1.79 Å, 1 Cr at 1.81 Å, 2 Ni at 1.93 Å
O ×1 at 0.8326 0.3469 0.5859; neighbours 1 V at 1.72 Å, 1 Li at 1.97 Å, 1 Ni at 2.10 Å, 1 Cr at 2.35 Å
O ×1 at 0.5248 0.9704 0.3421; neighbours 1 Cr at 1.76 Å, 1 Li at 1.94 Å, 1 Ni at 2.04 Å, 1 V at 2.18 Å
O ×1 at 0.5262 0.5127 0.3411; neighbours 1 Cr at 1.77 Å, 1 Li at 1.95 Å, 1 Ni at 2.05 Å, 1 V at 2.14 Å
O ×1 at 0.6501 0.1798 0.1014; neighbours 1 Li at 1.95 Å, 2 Cr at 1.98–2.00 Å, 1 V at 2.05 Å
O ×1 at 0.3568 0.8196 0.5794; neighbours 1 V at 1.75 Å, 1 Li at 1.93 Å, 2 Ni at 2.08–2.10 Å
O ×1 at 0.5023 0.4498 0.8539; neighbours 1 Cr at 1.89 Å, 1 Li at 1.89 Å, 1 V at 1.99 Å, 1 Ni at 2.06 Å
O ×1 at 0.5024 0.0151 0.8499; neighbours 1 Cr at 1.76 Å, 1 Li at 1.90 Å, 1 Ni at 2.06 Å, 1 V at 2.22 Å
O ×1 at 0.3759 0.3139 0.6048; neighbours 1 Cr at 1.82 Å, 1 Li at 1.92 Å, 2 Ni at 1.95–1.97 Å
O ×1 at 0.1618 0.6668 0.0875; neighbours 1 V at 1.74 Å, 1 Li at 2.03 Å, 1 Ni at 2.06 Å, 1 Cr at 2.22 Å
O ×1 at 0.0541 0.4693 0.8527; neighbours 1 V at 1.78 Å, 1 Li at 1.94 Å, 2 Ni at 2.04 Å
O ×1 at 0.1662 0.1828 0.0907; neighbours 1 V at 1.79 Å, 1 Li at 1.97 Å, 1 Ni at 2.03 Å, 1 Cr at 2.19 Å
Volume 268.1 Å³ per formula unit, formation energy -5441 kJ/mol

---

Li17Cr2O12
Space group P1 (No. 1), 31 atoms in the conventional cell
Cell: a = 5.334 Å, b = 5.805 Å, c = 7.949 Å, α = 96.39 °, β = 90.44 °, γ = 90.05 °
Li ×1 at 0.9906 0.3247 0.8361; neighbours 6 O at 1.97–2.28 Å
Li ×1 at 0.8683 0.7218 0.3806; neighbours 4 O at 1.87–2.04 Å
Li ×1 at 0.8185 0.4249 0.0724; neighbours 4 O at 1.83–1.98 Å
Li ×1 at 0.7906 0.0438 0.6998; neighbours 4 O at 1.85–2.02 Å
Li ×1 at 0.6737 0.0812 0.4279; neighbours 4 O at 1.85–2.16 Å
Li ×1 at 0.6455 0.4721 0.7882; neighbours 4 O at 1.82–2.18 Å
Li ×1 at 0.6532 0.7719 0.1350; neighbours 4 O at 1.85–2.02 Å
Li ×1 at 0.4949 0.1733 0.1552; neighbours 6 O at 2.12–2.37 Å
Li ×1 at 0.5179 0.8501 0.8679; neighbours 6 O at 1.97–2.48 Å
Li ×1 at 0.3692 0.2270 0.8706; neighbours 4 O at 1.84–2.01 Å
Li ×1 at 0.3328 0.9143 0.5744; neighbours 4 O at 1.87–2.15 Å
Li ×1 at 0.3180 0.5576 0.2027; neighbours 4 O at 1.89–2.05 Å
Li ×1 at 0.2028 0.9352 0.2936; neighbours 4 O at 1.86–2.04 Å
Li ×1 at 0.1897 0.6058 0.9450; neighbours 4 O at 1.81–2.01 Å
Li ×1 at 0.1338 0.2638 0.5954; neighbours 4 O at 1.82–2.06 Å
Li ×1 at 0.9979 0.3075 0.3144; neighbours 6 O at 1.97–2.41 Å
Li ×1 at 0.0095 0.6822 0.6751; neighbours 6 O at 2.05–2.37 Å
Cr ×1 at 0.4942 0.4972 0.4957; neighbours 6 O at 1.89–2.11 Å
Cr ×1 at 0.0037 0.9972 0.0039; neighbours 6 O at 2.01–2.07 Å
O ×1 at 0.8672 0.9947 0.2392; neighbours 6 Li at 1.85–2.37 Å, 1 Cr at 2.01 Å
O ×1 at 0.8434 0.6807 0.9278; neighbours 7 Li at 1.87–2.26 Å, 1 Cr at 2.05 Å
O ×1 at 0.7887 0.3354 0.5833; neighbours 7 Li at 1.89–2.41 Å, 1 Cr at 1.99 Å
O ×1 at 0.6977 0.1669 0.9217; neighbours 7 Li at 1.84–2.18 Å, 1 Cr at 2.05 Å
O ×1 at 0.6543 0.7875 0.5726; neighbours 6 Li at 1.85–2.45 Å, 1 Cr at 1.92 Å
O ×1 at 0.6513 0.4978 0.2715; neighbours 6 Li at 1.83–2.20 Å, 1 Cr at 1.98 Å
O ×1 at 0.3495 0.1962 0.4212; neighbours 6 Li at 1.82–2.25 Å, 1 Cr at 1.94 Å
O ×1 at 0.3163 0.4917 0.7311; neighbours 7 Li at 1.82–2.48 Å, 1 Cr at 2.11 Å
O ×1 at 0.3246 0.8486 0.0777; neighbours 6 Li at 1.81–2.12 Å, 1 Cr at 2.03 Å
O ×1 at 0.2090 0.6540 0.4254; neighbours 1 Cr at 1.89 Å, 6 Li at 1.89–2.38 Å
O ×1 at 0.1561 0.3177 0.0626; neighbours 7 Li at 1.89–2.19 Å, 1 Cr at 2.03 Å
O ×1 at 0.1348 0.0158 0.7618; neighbours 7 Li at 1.87–2.44 Å, 1 Cr at 2.07 Å
Volume 244.6 Å³ per formula unit, formation energy -6219 kJ/mol

---

Li2CrO4
Space group R-3 (No. 148), 126 atoms in the conventional cell
Cell: a = 13.928 Å, c = 9.309 Å
Li ×18 at 0.8580 0.5418 0.9189; neighbours 4 O at 1.93–1.95 Å
Li ×18 at 0.1942 0.2131 0.9178; neighbours 4 O at 1.93–1.97 Å
Cr ×18 at 0.8635 0.5439 0.5837; neighbours 4 O at 1.65 Å
O ×18 at 0.8834 0.4367 0.5813; neighbours 1 Cr at 1.65 Å, 2 Li at 1.93 Å
O ×18 at 0.6528 0.9908 0.9182; neighbours 1 Cr at 1.65 Å, 2 Li at 1.93 Å
O ×18 at 0.7951 0.5386 0.7305; neighbours 1 Cr at 1.65 Å, 2 Li at 1.94 Å
O ×18 at 0.4611 0.8760 0.7723; neighbours 1 Cr at 1.65 Å, 2 Li at 1.96 Å
Volume 86.9 Å³ per formula unit, formation energy -1394 kJ/mol
Same arrangement of atoms: Li2MoO4, Zn2SiO4, Li2SeO4, Zn2GeO4

---

Li5Cr4O8
Space group F-43m (No. 216), 68 atoms in the conventional cell
Cell: a = 8.283 Å
Li ×16 at 0.1450 0.8550 0.6450; neighbours 6 O at 1.98–2.29 Å
Li ×4 at 0.0000 0.0000 0.5000; neighbours 4 O at 1.87 Å
Cr ×16 at 0.6251 0.8749 0.6251; neighbours 6 O at 2.03 Å
O ×16 at 0.6303 0.3697 0.3697; neighbours 4 Li at 1.87–2.29 Å, 3 Cr at 2.03 Å
O ×16 at 0.6192 0.8808 0.3808; neighbours 3 Li at 1.98 Å, 3 Cr at 2.03 Å
Volume 142.1 Å³ per formula unit, formation energy -3653 kJ/mol

---

Li3Cr4O8
Space group R-3m (No. 166), 45 atoms in the conventional cell
Cell: a = 5.772 Å, c = 14.339 Å
Li ×9 at 0.1667 0.3333 0.3333; neighbours 6 O at 2.12 Å
Cr ×3 at 0.3333 0.6667 0.1667; neighbours 6 O at 1.91 Å
Cr ×9 at 0.3333 0.1667 0.1667; neighbours 6 O at 1.98 Å
O ×6 at 0.6667 0.3333 0.0918; neighbours 3 Cr at 1.98 Å, 3 Li at 2.12 Å
O ×18 at 0.6543 0.8271 0.0945; neighbours 3 Cr at 1.91–1.99 Å, 2 Li at 2.12 Å
Volume 137.9 Å³ per formula unit, formation energy -3336 kJ/mol
Same arrangement of atoms: Li3Co4O8, Li3Fe4O8

---

LiCr2O4
Space group P2/m (No. 10), 7 atoms in the conventional cell
Cell: a = 5.029 Å, b = 2.848 Å, c = 5.154 Å, β = 111.10 °
Li ×1 at 0.5000 0.5000 0.5000; neighbours 6 O at 2.09–2.23 Å
Cr ×1 at 0.5000 0.0000 0.0000; neighbours 6 O at 1.91–1.93 Å
Cr ×1 at 0.0000 0.5000 0.0000; neighbours 6 O at 1.97 Å
O ×2 at 0.2561 0.0000 0.2158; neighbours 3 Cr at 1.93–1.97 Å, 2 Li at 2.09 Å
O ×2 at 0.7334 0.5000 0.2060; neighbours 3 Cr at 1.91–1.99 Å, 1 Li at 2.23 Å
Volume 68.9 Å³ per formula unit, formation energy -1469 kJ/mol

---

LiCrO2
Space group R-3m (No. 166), 12 atoms in the conventional cell
Cell: a = 2.892 Å, c = 14.293 Å
Li ×3 at 0.0000 0.0000 0.0000; neighbours 6 O at 2.12 Å
Cr ×3 at 0.3333 0.6667 0.1667; neighbours 6 O at 1.99 Å
O ×6 at 0.0000 0.0000 0.2422; neighbours 3 Cr at 1.99 Å, 3 Li at 2.12 Å
Volume 34.5 Å³ per formula unit, formation energy -931 kJ/mol
Same arrangement of atoms: MnVS2, CdSnTe2, SmTmS2, TaNbN2

* * *

## Crystal structures (±0.03 eV/atom)

Li4Cr3O8
Space group C2 (No. 5), 30 atoms in the conventional cell
Cell: a = 9.830 Å, b = 5.682 Å, c = 5.987 Å, β = 123.24 °
Li ×2 at 0.5000 0.5034 0.0000; neighbours 6 O at 2.09–2.18 Å
Li ×4 at 0.1431 0.4930 0.9284; neighbours 4 O at 1.82–2.07 Å
Li ×2 at 0.0000 0.5009 0.5000; neighbours 6 O at 1.98–2.05 Å
Cr ×2 at 0.5000 0.5133 0.5000; neighbours 6 O at 1.85–1.97 Å
Cr ×4 at 0.7572 0.7603 0.5149; neighbours 6 O at 1.83–2.00 Å
O ×4 at 0.7642 0.0039 0.2926; neighbours 1 Li at 1.82 Å, 3 Cr at 1.94 Å
O ×4 at 0.7565 0.4978 0.2928; neighbours 2 Cr at 1.83–2.00 Å, 3 Li at 2.00–2.14 Å
O ×4 at 0.0194 0.7582 0.2968; neighbours 2 Cr at 1.84–1.97 Å, 3 Li at 1.98–2.18 Å
O ×4 at 0.5193 0.7318 0.2905; neighbours 2 Cr at 1.85–1.96 Å, 3 Li at 2.04–2.09 Å
Volume 139.8 Å³ per formula unit, formation energy -2.149 eV/atom

Li2Cr2O7
Space group P2_1/c (No. 14), 44 atoms in the conventional cell
Cell: a = 7.984 Å, b = 5.618 Å, c = 14.362 Å, β = 117.91 °
Li ×4 at 0.5036 0.8943 0.4026; neighbours 5 O at 1.95–2.19 Å
Li ×4 at 0.7529 0.7300 0.6712; neighbours 4 O at 1.94–1.99 Å
Cr ×4 at 0.3098 0.8831 0.1372; neighbours 4 O at 1.61–1.79 Å
Cr ×4 at 0.8526 0.2047 0.5843; neighbours 4 O at 1.60–1.76 Å
O ×4 at 0.1106 0.7574 0.0255; neighbours 2 Cr at 1.76–1.79 Å
O ×4 at 0.2788 0.8557 0.2399; neighbours 1 Cr at 1.61 Å, 1 Li at 2.19 Å
O ×4 at 0.5054 0.2326 0.3493; neighbours 1 Cr at 1.63 Å, 2 Li at 1.95–2.05 Å
O ×4 at 0.3340 0.1592 0.1159; neighbours 1 Cr at 1.61 Å, 1 Li at 1.95 Å
O ×4 at 0.9468 0.6600 0.8140; neighbours 1 Cr at 1.60 Å, 1 Li at 1.95 Å
O ×4 at 0.7077 0.9755 0.5619; neighbours 1 Cr at 1.66 Å, 3 Li at 1.99–2.15 Å
O ×4 at 0.7494 0.4372 0.5992; neighbours 1 Cr at 1.61 Å, 1 Li at 1.94 Å
Volume 142.3 Å³ per formula unit, formation energy -1.860 eV/atom

Li2Cr4O13
Space group P2_1/c (No. 14), 76 atoms in the conventional cell
Cell: a = 8.372 Å, b = 9.232 Å, c = 14.580 Å, β = 103.18 °
Li ×4 at 0.3142 0.0044 0.4872; neighbours 6 O at 2.03–2.13 Å
Li ×4 at 0.1852 0.9996 0.0046; neighbours 6 O at 1.98–2.43 Å
Cr ×4 at 0.0383 0.7066 0.0902; neighbours 4 O at 1.60–1.82 Å
Cr ×4 at 0.1386 0.7523 0.3189; neighbours 4 O at 1.59–1.75 Å
Cr ×4 at 0.2493 0.2731 0.1823; neighbours 4 O at 1.59–1.78 Å
Cr ×4 at 0.4704 0.2874 0.4120; neighbours 4 O at 1.60–1.82 Å
O ×4 at 0.0474 0.3367 0.1787; neighbours 2 Cr at 1.75–1.78 Å
O ×4 at 0.1294 0.1318 0.3990; neighbours 1 Cr at 1.60 Å, 1 Li at 2.13 Å
O ×4 at 0.9989 0.8591 0.0326; neighbours 1 Cr at 1.63 Å, 2 Li at 2.00–2.14 Å
O ×4 at 0.1385 0.5943 0.3632; neighbours 1 Cr at 1.60 Å, 1 Li at 2.19 Å
O ×4 at 0.1651 0.7447 0.2063; neighbours 2 Cr at 1.71–1.82 Å
O ×4 at 0.1376 0.5991 0.0372; neighbours 1 Cr at 1.60 Å, 1 Li at 2.03 Å
O ×4 at 0.2849 0.8446 0.3800; neighbours 1 Cr at 1.59 Å, 1 Li at 2.12 Å
O ×4 at 0.3601 0.3707 0.4716; neighbours 1 Cr at 1.60 Å, 1 Li at 2.03 Å
O ×4 at 0.2389 0.1040 0.1619; neighbours 1 Cr at 1.59 Å, 1 Li at 2.43 Å
O ×4 at 0.3135 0.3531 0.1012; neighbours 1 Cr at 1.59 Å, 1 Li at 2.12 Å
O ×4 at 0.3723 0.3149 0.2880; neighbours 2 Cr at 1.69–1.82 Å
O ×4 at 0.3500 0.8579 0.0694; neighbours 1 Cr at 1.60 Å, 1 Li at 1.98 Å
O ×4 at 0.4865 0.1158 0.4383; neighbours 1 Cr at 1.63 Å, 2 Li at 2.03–2.09 Å
Volume 274.3 Å³ per formula unit, formation energy -1.726 eV/atom